# Relaxed crystal structures (calculated, machine-learned potential, ±5 kJ/mol per atom)

Nd4O3F7
Space group P2 (No. 3), 14 atoms in the conventional cell
Cell: a = 5.337 Å, b = 5.724 Å, c = 5.797 Å, β = 90.63 °
Nd ×2; neighbours 3 O at 2.31–2.46 Å, 7 F at 2.37–3.21 Å
Nd ×2; neighbours 3 O at 2.31–2.41 Å, 7 F at 2.40–3.17 Å
O ×1; neighbours 4 Nd at 2.31–2.41 Å
O ×1; neighbours 4 Nd at 2.37–2.46 Å
O ×1; neighbours 4 Nd at 2.31–2.41 Å
F ×1; neighbours 4 Nd at 2.42–2.51 Å
F ×2; neighbours 4 Nd at 2.40–3.21 Å
F ×1; neighbours 4 Nd at 2.44–2.60 Å
F ×2; neighbours 4 Nd at 2.45–3.17 Å
F ×1; neighbours 4 Nd at 2.37–2.47 Å
Volume 177.1 Å³ per formula unit, formation energy -5430 kJ/mol

---

Li9Fe2O8
Space group Pc (No. 7), 38 atoms in the conventional cell
Cell: a = 5.367 Å, b = 6.718 Å, c = 10.957 Å, β = 106.19 °
Li ×2; neighbours 4 O at 1.81–2.08 Å
Li ×2; neighbours 4 O at 1.99–2.11 Å
Li ×2; neighbours 4 O at 1.87–1.95 Å
Li ×2; neighbours 4 O at 1.88–1.98 Å
Li ×2; neighbours 4 O at 1.86–2.09 Å
Li ×2; neighbours 4 O at 1.83–2.31 Å
Li ×2; neighbours 4 O at 1.94–2.16 Å
Li ×2; neighbours 4 O at 1.85–2.00 Å
Li ×2; neighbours 4 O at 1.93–2.17 Å
Fe ×2; neighbours 4 O at 1.76–1.88 Å
Fe ×2; neighbours 4 O at 1.83–1.97 Å
O ×2; neighbours 1 Fe at 1.76 Å, 4 Li at 1.92–2.05 Å
O ×2; neighbours 4 Li at 1.81–1.99 Å, 1 Fe at 1.84 Å
O ×2; neighbours 1 Fe at 1.77 Å, 4 Li at 1.92–2.16 Å
O ×2; neighbours 1 Fe at 1.88 Å, 5 Li at 1.90–2.05 Å
O ×2; neighbours 1 Fe at 1.81 Å, 5 Li at 1.96–2.31 Å
O ×2; neighbours 5 Li at 1.88–2.05 Å, 1 Fe at 1.92 Å
O ×2; neighbours 5 Li at 1.83–1.99 Å, 1 Fe at 1.97 Å
O ×2; neighbours 1 Fe at 1.83 Å, 4 Li at 1.85–2.08 Å
Volume 189.7 Å³ per formula unit, formation energy -3475 kJ/mol

---

MgErPd2
Space group Fm-3m (No. 225), 16 atoms in the conventional cell
Cell: a = 6.629 Å
Er ×4; neighbours 8 Pd at 2.87 Å, 6 Mg at 3.31 Å, 12 Er at 4.69 Å
Mg ×4; neighbours 8 Pd at 2.87 Å, 6 Er at 3.31 Å
Pd ×8; neighbours 4 Er at 2.87 Å, 4 Mg at 2.87 Å, 6 Pd at 3.31 Å
Volume 72.8 Å³ per formula unit, formation energy -323 kJ/mol
Same arrangement of atoms: HoTaRu2, LuUTc2, HoPd2Zn, TmRh2Sb

---

SmH8N3O15
Space group P-1 (No. 2), 54 atoms in the conventional cell
Cell: a = 6.999 Å, b = 7.868 Å, c = 11.323 Å, α = 77.68 °, β = 85.65 °, γ = 70.46 °
Sm ×2; neighbours 10 O at 2.43–2.61 Å
H ×2; neighbours 1 O at 0.97 Å
H ×2; neighbours 1 O at 0.98 Å
H ×2; neighbours 1 O at 0.97 Å
H ×2; neighbours 1 O at 0.97 Å
H ×2; neighbours 1 O at 0.97 Å
H ×2; neighbours 1 O at 0.97 Å
H ×2; neighbours 1 O at 0.97 Å
H ×2; neighbours 1 O at 0.97 Å
N ×2; neighbours 3 O at 1.22–1.29 Å
N ×2; neighbours 3 O at 1.22–1.28 Å
N ×2; neighbours 3 O at 1.21–1.27 Å
O ×2; neighbours 1 N at 1.25 Å, 1 Sm at 2.53 Å
O ×2; neighbours 1 N at 1.29 Å, 1 Sm at 2.59 Å
O ×2; neighbours 1 N at 1.22 Å
O ×2; neighbours 1 N at 1.28 Å, 1 Sm at 2.51 Å
O ×2; neighbours 1 N at 1.26 Å, 1 Sm at 2.56 Å
O ×2; neighbours 1 N at 1.22 Å
O ×2; neighbours 1 N at 1.27 Å, 1 Sm at 2.44 Å
O ×2; neighbours 1 N at 1.27 Å, 1 Sm at 2.61 Å
O ×2; neighbours 1 N at 1.21 Å
O ×2; neighbours 2 H at 0.97 Å, 1 Sm at 2.44 Å
O ×2; neighbours 2 H at 0.97 Å, 1 Sm at 2.48 Å
O ×2; neighbours 2 H at 0.97 Å, 1 Sm at 2.43 Å
O ×2; neighbours 2 H at 0.97 Å, 1 Sm at 2.44 Å
O ×2
O ×2; neighbours 1 O at 1.20 Å
Volume 287.0 Å³ per formula unit, formation energy -2328 kJ/mol

---

Li2FeTi3O8
Space group P4_32_12 (No. 96), 56 atoms in the conventional cell
Cell: a = 8.362 Å, c = 8.387 Å
Li ×8; neighbours 4 O at 1.97–2.00 Å
Ti ×8; neighbours 6 O at 1.90–2.03 Å
Ti ×4; neighbours 6 O at 1.91–2.01 Å
Fe ×4; neighbours 6 O at 2.07–2.14 Å
O ×8; neighbours 2 Ti at 1.92–1.94 Å, 1 Li at 1.99 Å, 1 Fe at 2.12 Å
O ×8; neighbours 2 Ti at 1.90–1.96 Å, 1 Li at 2.00 Å, 1 Fe at 2.14 Å
O ×8; neighbours 1 Li at 1.97 Å, 3 Ti at 1.99–2.03 Å
O ×8; neighbours 2 Ti at 1.91–2.00 Å, 1 Li at 2.00 Å, 1 Fe at 2.07 Å
Volume 146.6 Å³ per formula unit, formation energy -3852 kJ/mol
Same arrangement of atoms: Li2Cr3SnO8, Li2MnCr3O8, Li2Mn3CrO8, Li2CoNi3O8

---

MgCrPO5
Space group P-1 (No. 2), 16 atoms in the conventional cell
Cell: a = 5.185 Å, b = 5.368 Å, c = 6.961 Å, α = 107.14 °, β = 107.23 °, γ = 97.38 °
Mg ×2; neighbours 6 O at 1.89–2.57 Å
Cr ×1; neighbours 6 O at 1.88–2.04 Å
Cr ×1; neighbours 6 O at 1.87–2.06 Å
P ×2; neighbours 4 O at 1.53–1.55 Å
O ×2; neighbours 1 P at 1.55 Å, 1 Cr at 2.06 Å, 2 Mg at 2.13–2.57 Å
O ×2; neighbours 1 P at 1.53 Å, 1 Cr at 2.04 Å, 1 Mg at 2.14 Å
O ×2; neighbours 1 P at 1.54 Å, 1 Cr at 2.02 Å, 1 Mg at 2.04 Å
O ×2; neighbours 1 P at 1.53 Å, 1 Cr at 2.01 Å, 1 Mg at 2.15 Å
O ×2; neighbours 2 Cr at 1.87 Å, 1 Mg at 1.89 Å
Volume 85.9 Å³ per formula unit, formation energy -2054 kJ/mol

---

CrN2
Space group Pa-3 (No. 205), 12 atoms in the conventional cell
Cell: a = 4.742 Å
Cr ×4; neighbours 6 N at 2.06 Å
N ×8; neighbours 1 N at 1.35 Å, 3 Cr at 2.06 Å
Volume 26.7 Å³ per formula unit, formation energy 39 kJ/mol
Same arrangement of atoms: PtN2, SiC2, IrN2, MgO2

---

Na5LiMn2C2P2O14
Space group P1 (No. 1), 52 atoms in the conventional cell
Cell: a = 6.700 Å, b = 8.812 Å, c = 10.201 Å, α = 90.52 °, β = 90.18 °, γ = 91.07 °
Na ×1; neighbours 6 O at 2.27–2.68 Å
Na ×1; neighbours 6 O at 2.29–2.70 Å
Na ×1; neighbours 7 O at 2.28–2.95 Å
Na ×1; neighbours 6 O at 2.28–2.53 Å
Na ×1; neighbours 7 O at 2.36–2.77 Å
Na ×1; neighbours 7 O at 2.31–2.82 Å
Na ×1; neighbours 7 O at 2.33–2.74 Å
Na ×1; neighbours 7 O at 2.24–2.82 Å
Na ×1; neighbours 7 O at 2.23–2.98 Å
Na ×1; neighbours 5 O at 2.24–2.59 Å
Li ×1; neighbours 4 O at 1.99–2.15 Å
Li ×1; neighbours 4 O at 2.01–2.27 Å
Mn ×1; neighbours 6 O at 2.07–2.52 Å
Mn ×1; neighbours 6 O at 2.08–2.51 Å
Mn ×1; neighbours 6 O at 2.10–2.30 Å
Mn ×1; neighbours 6 O at 2.12–2.32 Å
P ×1; neighbours 4 O at 1.53 Å
P ×1; neighbours 4 O at 1.53–1.55 Å
P ×1; neighbours 4 O at 1.53–1.55 Å
P ×1; neighbours 4 O at 1.54 Å
C ×1; neighbours 3 O at 1.28 Å
C ×1; neighbours 3 O at 1.28 Å
C ×1; neighbours 3 O at 1.28 Å
C ×1; neighbours 3 O at 1.28 Å
O ×1; neighbours 1 C at 1.28 Å, 4 Na at 2.28–2.70 Å
O ×1; neighbours 1 C at 1.28 Å, 1 Li at 2.13 Å, 3 Na at 2.36–2.68 Å
O ×1; neighbours 1 C at 1.28 Å, 2 Na at 2.24–2.60 Å, 1 Mn at 2.52 Å
O ×1; neighbours 1 C at 1.29 Å, 1 Li at 2.14 Å, 1 Mn at 2.51 Å, 2 Na at 2.52 Å
O ×1; neighbours 1 C at 1.29 Å, 1 Mn at 2.14 Å, 2 Na at 2.31–2.37 Å
O ×1; neighbours 1 C at 1.29 Å, 1 Mn at 2.21 Å, 2 Na at 2.42–2.46 Å
O ×1; neighbours 1 P at 1.53 Å, 1 Mn at 2.14 Å, 3 Na at 2.43–2.95 Å
O ×1; neighbours 1 P at 1.54 Å, 1 Li at 2.01 Å, 1 Mn at 2.17 Å, 1 Na at 2.42 Å
O ×1; neighbours 1 P at 1.54 Å, 1 Mn at 2.16 Å, 3 Na at 2.45–2.77 Å
O ×1; neighbours 1 P at 1.53 Å, 1 Mn at 2.13 Å, 2 Na at 2.37–2.39 Å
O ×1; neighbours 1 P at 1.55 Å, 1 Mn at 2.10 Å, 2 Na at 2.39–2.44 Å
O ×1; neighbours 1 P at 1.53 Å, 1 Mn at 2.13 Å, 2 Na at 2.33 Å
O ×1; neighbours 1 P at 1.55 Å, 1 Li at 1.99 Å, 1 Mn at 2.12 Å, 1 Na at 2.47 Å
O ×1; neighbours 1 P at 1.54 Å, 1 Mn at 2.13 Å, 1 Li at 2.15 Å, 1 Na at 2.37 Å
O ×1; neighbours 1 P at 1.53 Å, 1 Mn at 2.12 Å, 2 Na at 2.31–2.33 Å
O ×1; neighbours 1 P at 1.55 Å, 1 Mn at 2.07 Å, 2 Na at 2.39 Å
O ×1; neighbours 1 P at 1.53 Å, 1 Mn at 2.16 Å, 2 Na at 2.28 Å
O ×1; neighbours 1 P at 1.54 Å, 1 Mn at 2.08 Å, 2 Na at 2.38 Å
O ×1; neighbours 1 P at 1.54 Å, 1 Li at 2.16 Å, 1 Mn at 2.17 Å, 2 Na at 2.40–2.82 Å
O ×1; neighbours 1 P at 1.54 Å, 1 Mn at 2.17 Å, 1 Li at 2.27 Å, 2 Na at 2.41–2.74 Å
O ×1; neighbours 1 P at 1.54 Å, 1 Mn at 2.15 Å, 3 Na at 2.39–2.82 Å
O ×1; neighbours 1 P at 1.54 Å, 1 Mn at 2.14 Å, 3 Na at 2.47–2.98 Å
O ×1; neighbours 1 C at 1.29 Å, 1 Mn at 2.27 Å, 3 Na at 2.37–2.54 Å
O ×1; neighbours 1 C at 1.29 Å, 1 Mn at 2.32 Å, 3 Na at 2.43–2.49 Å
O ×1; neighbours 1 C at 1.29 Å, 3 Na at 2.29–2.52 Å, 1 Mn at 2.30 Å
O ×1; neighbours 1 C at 1.29 Å, 3 Na at 2.27–2.62 Å, 1 Mn at 2.30 Å
O ×1; neighbours 1 C at 1.28 Å, 1 Li at 2.01 Å, 2 Na at 2.34 Å
O ×1; neighbours 1 C at 1.28 Å, 3 Na at 2.23–2.33 Å
Volume 301.1 Å³ per formula unit, formation energy -5754 kJ/mol